## Relaxed crystal structures (calculated, from a machine-learned potential, ±0.05 eV per atom)

HfNi
Space group Cmcm (No. 63), 8 atoms in the conventional cell
Cell: a = 3.214 Å, b = 9.832 Å, c = 4.068 Å
Hf ×4 at 0.5000 0.6403 0.2500; neighbours 7 Ni at 2.65–2.72 Å, 10 Hf at 3.21–4.07 Å
Ni ×4 at 0.5000 0.9165 0.2500; neighbours 2 Ni at 2.61 Å, 7 Hf at 2.65–2.72 Å
Volume 32.1 Å³ per formula unit, formation energy -1.03 eV per formula unit

HfNi3
Space group R-3m (No. 166), 36 atoms in the conventional cell
Cell: a = 5.257 Å, c = 19.164 Å
Hf ×6 at 0.0000 0.0000 0.7814; neighbours 12 Ni at 2.63–2.67 Å, 7 Hf at 3.63–4.19 Å
Hf ×3 at 0.0000 0.0000 0.0000; neighbours 12 Ni at 2.63–2.66 Å, 8 Hf at 3.75–4.19 Å
Ni ×18 at 0.8224 0.1776 0.8900; neighbours 8 Ni at 2.46–2.80 Å, 4 Hf at 2.63–2.66 Å
Ni ×9 at 0.5000 0.0000 0.0000; neighbours 8 Ni at 2.57–2.63 Å, 4 Hf at 2.63–2.67 Å
Volume 51.0 Å³ per formula unit, formation energy -2.12 eV per formula unit

HfNi5
Space group F-43m (No. 216), 24 atoms in the conventional cell
Cell: a = 6.641 Å
Hf ×4 at 0.2500 0.7500 0.2500; neighbours 16 Ni at 2.76–2.88 Å
Ni ×16 at 0.8741 0.6259 0.1259; neighbours 9 Ni at 2.33–2.75 Å, 3 Hf at 2.76 Å
Ni ×4 at 0.0000 0.5000 0.5000; neighbours 12 Ni at 2.75 Å, 4 Hf at 2.88 Å
Volume 73.2 Å³ per formula unit, formation energy -2.08 eV per formula unit

Hf9Ni11
Space group I4/m (No. 87), 40 atoms in the conventional cell
Cell: a = 9.828 Å, c = 6.390 Å
Hf ×2 at 0.5000 0.5000 0.5000; neighbours 10 Ni at 2.79–3.19 Å, 12 Hf at 3.18–4.17 Å
Hf ×8 at 0.6897 0.9079 0.0000; neighbours 8 Ni at 2.60–2.71 Å, 11 Hf at 3.10–4.34 Å
Hf ×8 at 0.2576 0.0874 0.5000; neighbours 9 Ni at 2.64–2.99 Å, 9 Hf at 3.10–4.17 Å
Ni ×2 at 0.5000 0.5000 0.0000; neighbours 6 Hf at 2.67–3.19 Å, 8 Ni at 3.06 Å
Ni ×4 at 0.5000 0.0000 0.2500; neighbours 8 Hf at 2.62–2.99 Å, 4 Ni at 2.99 Å
Ni ×16 at 0.3848 0.2800 0.7107; neighbours 7 Hf at 2.60–2.79 Å, 4 Ni at 2.69–3.06 Å
Volume 308.6 Å³ per formula unit, formation energy -9.10 eV per formula unit

* * *

## Crystal structures of Mg6NiHfO8 (±7 meV/atom)

a) P4/mmm, 161.2 Å³ per formula unit, relative energy 93 meV/atom; a = 4.219 Å, c = 9.055 Å
   Hf: 6 O at 2.06–2.11 Å
   Mg: 6 O at 2.06–2.47 Å
   Ni: 4 O at 2.11 Å
   O: 0 to 2 Hf at 2.06–2.11 Å, 4 to 6 Mg at 2.06–2.47 Å, 0 to 2 Ni at 2.11 Å
b) Pm, 160.1 Å³ per formula unit, relative energy 0 meV/atom; a = 4.169 Å, b = 4.129 Å, c = 9.304 Å, β = 91.5 °
   Hf: 6 O at 2.03–2.36 Å
   Mg: 5 to 6 O at 1.96–2.44 Å
   Ni: 2 O at 1.87–1.92 Å
   O: 0 to 1 Ni at 1.87–1.92 Å, 1 to 6 Mg at 1.96–2.44 Å, 0 to 2 Hf at 2.03–2.36 Å

* * *

## Crystal structures of Mg14NiHfO16 (±20 kJ/mol)

1) P4/mmm, 305.1 Å³ per formula unit, energy above the lowest 15.1 kJ/mol
   Hf: 6 O at 2.10–2.14 Å
   Mg: 6 O at 1.99–2.23 Å
   Ni: 6 O at 2.10–2.27 Å
   O: 4 to 6 Mg at 1.99–2.23 Å, 0 to 2 Ni at 2.10–2.27 Å, 0 to 2 Hf at 2.10–2.14 Å

2) Pmmm, 306.1 Å³ per formula unit, energy above the lowest 0.0 kJ/mol
   Hf: 6 O at 2.03–2.19 Å
   Mg: 6 O at 2.01–2.30 Å
   Ni: 6 O at 2.10–2.28 Å
   O: 4 to 6 Mg at 2.01–2.30 Å, 0 to 2 Ni at 2.10–2.28 Å, 0 to 2 Hf at 2.03–2.19 Å

* * *

## Crystal structures of HfNi3 (±7 meV/atom)

A) R-3m, 51.0 Å³ per formula unit, energy above the lowest 1 meV/atom; a = 5.257 Å, c = 19.164 Å
   Hf (0.000, 0.000, 0.781): 12 Ni at 2.63–2.67 Å, 7 Hf at 3.63–4.19 Å
   Hf (0.000, 0.000, 0.000): 12 Ni at 2.63–2.66 Å, 8 Hf at 3.75–4.19 Å
   Ni (0.822, 0.178, 0.890): 8 Ni at 2.46–2.80 Å, 4 Hf at 2.63–2.66 Å
   Ni (0.500, 0.000, 0.000): 8 Ni at 2.57–2.63 Å, 4 Hf at 2.63–2.67 Å
B) P6_3/mmc, 51.0 Å³ per formula unit, energy above the lowest 10 meV/atom; a = 5.258 Å, c = 4.257 Å
   Hf (0.333, 0.667, 0.750): 12 Ni at 2.63–2.67 Å, 8 Hf at 3.71–4.26 Å
   Ni (0.157, 0.314, 0.250): 8 Ni at 2.47–2.78 Å, 4 Hf at 2.63–2.67 Å
C) P6_3/mmc, 51.0 Å³ per formula unit, energy above the lowest 0 meV/atom; a = 5.257 Å, c = 21.292 Å
   Hf (0.333, 0.667, 0.954): 12 Ni at 2.63–2.67 Å, 7 Hf at 3.61–4.20 Å
   Hf (0.333, 0.667, 0.151): 12 Ni at 2.63–2.67 Å, 8 Hf at 3.69–4.21 Å
   Hf (0.000, 0.000, 0.750): 12 Ni at 2.63 Å, 6 Hf at 3.69 Å
   Ni (0.832, 0.168, 0.350): 8 Ni at 2.56–2.65 Å, 4 Hf at 2.63–2.67 Å
   Ni (0.511, 0.022, 0.250): 8 Ni at 2.45–2.80 Å, 4 Hf at 2.63–2.66 Å
   Ni (0.156, 0.312, 0.051): 8 Ni at 2.46–2.80 Å, 4 Hf at 2.63–2.67 Å